## Lowest-energy products of mixtures of solids, 0 K (calculated, from a machine-learned potential)

CoCl2 + V = Co + VCl2   -151 ± 8 kJ/mol
EuS + Ba: no products of lower energy found
Yb2S3 + CaS: no products of lower energy found
2 HF + 2 Rb = H2 + 2 RbF   -484 ± 30 kJ/mol
K2Te + In: no products of lower energy found
2 K2S + 4 PdS = K2Pd3S4 + K2PdS2   -143 ± 30 kJ/mol
PaCl5 + MnCl2: no products of lower energy found
RbCl + Sn: no products of lower energy found